## Relaxed crystal structures (calculated, from a machine-learned potential, ±5 kJ/mol per atom)

CoLa2TiO6
Space group P2_1/c (No. 14), 20 atoms in the conventional cell
Cell: a = 5.534 Å, b = 5.615 Å, c = 9.594 Å, β = 125.19 °
La ×4 at 0.7595 0.9568 0.2508
Ti ×2 at 0.5000 0.5000 0.0000
Co ×2 at 0.0000 0.5000 0.5000
O ×4 at 0.7437 0.2190 0.0435
O ×4 at 0.6621 0.5196 0.2418
O ×4 at 0.8221 0.7021 0.0411
Volume 121.8 Å³ per formula unit, formation energy -3119 kJ/mol

CoLa2Ti3O10
Space group I-4m2 (No. 119), 32 atoms in the conventional cell
Cell: a = 3.808 Å, c = 26.925 Å
La ×4 at 0.5000 0.0000 0.3296
Ti ×4 at 0.5000 0.0000 0.5938
Ti ×2 at 0.5000 0.0000 0.7500
Co ×2 at 0.5000 0.5000 0.5000
O ×4 at 0.5000 0.0000 0.5277
O ×4 at 0.5000 0.0000 0.6786
O ×4 at 0.5000 0.5000 0.6082
O ×4 at 0.0000 0.0000 0.6109
O ×4 at 0.5000 0.5000 0.7494
Volume 195.2 Å³ per formula unit, formation energy -4998 kJ/mol
Same arrangement of atoms: ZnLa2Ti3O10

ZnCoLa2O6
Space group P-1 (No. 2), 10 atoms in the conventional cell
Cell: a = 5.386 Å, b = 5.411 Å, c = 5.413 Å, α = 60.95 °, β = 61.43 °, γ = 61.45 °
La ×2 at 0.2493 0.2502 0.2479
Zn ×1 at 0.5000 0.5000 0.5000
Co ×1 at 0.0000 0.0000 0.0000
O ×2 at 0.7009 0.8215 0.2279
O ×2 at 0.2378 0.7035 0.8159
O ×2 at 0.8226 0.2400 0.7004
Volume 114.8 Å³ per formula unit, formation energy -2508 kJ/mol

LaCo8P5
Space group Pmmn (No. 59), 28 atoms in the conventional cell, origin choice 2
Cell: a = 3.554 Å, b = 10.434 Å, c = 9.275 Å
La ×2 at 0.7500 0.7500 0.1766
Co ×4 at 0.7500 0.9176 0.4798
Co ×4 at 0.7500 0.9959 0.8892
Co ×4 at 0.7500 0.1085 0.3036
Co ×2 at 0.7500 0.7500 0.8475
Co ×2 at 0.2500 0.7500 0.4534
P ×4 at 0.7500 0.1309 0.0667
P ×4 at 0.7500 0.0578 0.6611
P ×2 at 0.7500 0.7500 0.6141
Volume 172.0 Å³ per formula unit, formation energy -987 kJ/mol

LaCo5P3
Space group Cmcm (No. 63), 36 atoms in the conventional cell
Cell: a = 3.617 Å, b = 11.495 Å, c = 11.416 Å
La ×4 at 0.5000 0.1620 0.7500
Co ×8 at 0.5000 0.4457 0.6421
Co ×8 at 0.0000 0.3019 0.9322
Co ×4 at 0.5000 0.0000 0.0000
P ×4 at 0.0000 0.3902 0.7500
P ×8 at 0.5000 0.3829 0.0390
Volume 118.7 Å³ per formula unit, formation energy -705 kJ/mol

La6Co13Pb
Space group I4/mcm (No. 140), 80 atoms in the conventional cell
Cell: a = 8.053 Å, c = 23.384 Å
La ×8 at 0.5000 0.5000 0.1009
La ×16 at 0.6619 0.1619 0.3191
Co ×4 at 0.0000 0.5000 0.0000
Co ×16 at 0.2127 0.0646 0.5000
Co ×16 at 0.6769 0.1769 0.4450
Co ×16 at 0.8853 0.3853 0.4123
Pb ×4 at 0.0000 0.0000 0.2500
Volume 379.1 Å³ per formula unit, formation energy -291 kJ/mol
Same arrangement of atoms: La6Fe13Sn, La6Co13Sb, La6Co13In, La6Co13Bi